Bond lengths by coordination number (calculated)

bond  neighbours  average length, median (Å)  average length, middle 80% (Å)  crystals  example
Li–S  3           2.41                        2.34–2.49                       12        Li48P16S61
Li–S  4           2.45                        2.39–2.55                       242       Li2SbS2
Li–S  5           2.61                        2.55–2.66                       48        Li3BiS3
Li–S  6           2.63                        2.53–2.75                       125       Li4VS4

* * *

bond  neighbours  average length, median (Å)  average length, middle 80% (Å)  crystals  example
Li–S  4           2.45                        2.39–2.55                       242       Li3FeS3
Na–S  4           2.80                        2.70–2.85                       28        Na3AuS2
K–S   4           3.15                        3.12–3.30                       14        K6MnS4
Rb–S  4           3.26                        3.15–3.34                       7         Rb2AgTaS2

* * *

LiJS2O8, J = Eu, Gd, Tb, Ho and Er, space group P-4n2 (No. 118) (±3 kJ/mol per atom)

compound  a (Å)  c (Å)  volume per formula unit (Å³)  J–O distance (Å)  formation energy (kJ/mol)
LiEuS2O8  7.527  6.003  170.1                         2.40              −2433
LiGdS2O8  7.508  5.947  167.6                         2.39              −2521
LiTbS2O8  7.481  5.916  165.5                         2.37              −2527
LiHoS2O8  7.435  5.856  161.8                         2.35              −2535
LiErS2O8  7.417  5.832  160.4                         2.34              −2536

* * *

Polymorphs of LiS (±7 meV/atom)

A) P-6m2, 31.2 Å³ per formula unit, relative energy 0 meV/atom; a = 3.800 Å, c = 2.493 Å
   Li (0.667, 0.333, 0.500): 6 S at 2.52 Å
   S (0.333, 0.667, 0.000): 2 S at 2.49 Å, 6 Li at 2.52 Å

B) Immm, 28.7 Å³ per formula unit, relative energy 39 meV/atom; a = 2.517 Å, b = 4.362 Å, c = 5.226 Å
   Li (0.500, 0.000, 0.000): 6 S at 2.52–2.61 Å
   S (0.000, 0.500, 0.000): 2 S at 2.52 Å, 6 Li at 2.52–2.61 Å

C) I-42m, 38.6 Å³ per formula unit, relative energy 43 meV/atom; a = 4.750 Å, c = 13.690 Å
   Li (0.000, 0.000, 0.224): 4 S at 2.38–2.70 Å
   Li (0.500, 0.000, 0.000): 4 S at 2.43 Å
   S (0.158, 0.158, 0.380): 1 S at 2.12 Å, 4 Li at 2.38–2.70 Å

* * *

Polymorphs of LiS4 (±0.8 kcal/mol)

A) P1, 112.6 Å³ per formula unit, energy above the lowest 0.0 kcal/mol; a = 5.113 Å, b = 7.018 Å, c = 7.020 Å, α = 113.6 °, β = 92.4 °, γ = 100.4 °
   Li: 4 S at 2.38–2.66 Å
   S: 1 to 2 S at 2.04–2.10 Å, 0 to 2 Li at 2.38–2.66 Å
B) P1, 112.7 Å³ per formula unit, energy above the lowest 2.5 kcal/mol; a = 5.669 Å, b = 6.291 Å, c = 6.603 Å, α = 73.9 °, β = 85.1 °, γ = 87.4 °
   Li: 3 to 5 S at 2.38–2.84 Å
   S: 1 to 2 S at 2.04–2.09 Å, 0 to 2 Li at 2.38–2.84 Å

* * *

Reaction energies between solids at 0 K

Li2S + CaCl2 = 2 LiCl + CaS
Formation energies (kcal/mol): Li2S −106.9; CaCl2 −191.4; LiCl −98.0; CaS −113.6.
ΔE = 2×(−98.0) + 1×(−113.6) − 1×(−106.9) − 1×(−191.4) ≈ −11 ± 3 kcal/mol

Be3N2 + 2 LuBr3 = 3 BeBr2 + 2 LuN
Formation energies (kcal/mol): Be3N2 −143.6; LuBr3 −183.6; BeBr2 −84.7; LuN −92.4.
ΔE = 3×(−84.7) + 2×(−92.4) − 1×(−143.6) − 2×(−183.6) ≈ 72 ± 10 kcal/mol

2 LiI + MgBr2 = 2 LiBr + MgI2
Formation energies (kcal/mol): LiI −65; MgBr2 −122; LiBr −82; MgI2 −88.
ΔE = 2×(−82) + 1×(−88) − 2×(−65) − 1×(−122) = 0 ± 1.2 kcal/mol

2 AlCl3 + Lu2O3 = Al2O3 + 2 LuCl3
Formation energies (kcal/mol): AlCl3 −169.9; Lu2O3 −458.3; Al2O3 −402.7; LuCl3 −227.8.
ΔE = 1×(−402.7) + 2×(−227.8) − 2×(−169.9) − 1×(−458.3) ≈ −60 ± 5 kcal/mol

6 NaF + Al2Se3 = 3 Na2Se + 2 AlF3
Formation energies (kcal/mol): NaF −137.74; Al2Se3 −121.53; Na2Se −87.74; AlF3 −362.11.
ΔE = 3×(−87.74) + 2×(−362.11) − 6×(−137.74) − 1×(−121.53) ≈ −39 ± 12 kcal/mol

Li2Te + BaCl2 = 2 LiCl + BaTe
Formation energies (kcal/mol): Li2Te −83; BaCl2 −207; LiCl −98; BaTe −97.
ΔE = 2×(−98) + 1×(−97) − 1×(−83) − 1×(−207) = −3 ± 4 kcal/mol

6 RbF + Y2Se3 = 3 Rb2Se + 2 YF3
Formation energies (kcal/mol): RbF −133.3; Y2Se3 −253.3; Rb2Se −86.4; YF3 −414.5.
ΔE = 3×(−86.4) + 2×(−414.5) − 6×(−133.3) − 1×(−253.3) ≈ −35 ± 12 kcal/mol

2 CaF2 + ZrCl4 = 2 CaCl2 + ZrF4
Formation energies (kcal/mol): CaF2 −294.6; ZrCl4 −236.2; CaCl2 −191.4; ZrF4 −458.6.
ΔE = 2×(−191.4) + 1×(−458.6) − 2×(−294.6) − 1×(−236.2) ≈ −16 ± 1.8 kcal/mol

3 BeBr2 + Mg3N2 = Be3N2 + 3 MgBr2
Formation energies (kcal/mol): BeBr2 −84.7; Mg3N2 −104.6; Be3N2 −143.6; MgBr2 −122.4.
ΔE = 1×(−143.6) + 3×(−122.4) − 3×(−84.7) − 1×(−104.6) ≈ −152 ± 11 kcal/mol

4 YBr3 + 3 HfS2 = 2 Y2S3 + 3 HfBr4
Formation energies (kcal/mol): YBr3 −199.33; HfS2 −123.11; Y2S3 −280.95; HfBr4 −169.38.
ΔE = 2×(−280.95) + 3×(−169.38) − 4×(−199.33) − 3×(−123.11) ≈ 97 ± 13 kcal/mol